# Relaxed crystal structures (computed, ±0.7 kcal/mol per atom)

### CrN3O8
Space group Cm (No. 8), 24 atoms in the conventional cell
Cell: a = 7.755 Å, b = 10.594 Å, c = 6.497 Å, β = 126.56 °
Cr ×2 at 0.5004 0.5000 0.9997; neighbours 8 O at 1.92 Å
N ×4 at 0.9953 0.2500 0.4959
N ×2 at 0.0065 0.5000 0.0118
O ×2 at 0.8287 0.0000 0.6316; neighbours 1 O at 1.31 Å, 1 Cr at 1.92 Å
O ×2 at 0.6881 0.5000 0.3684; neighbours 1 O at 1.31 Å, 1 Cr at 1.92 Å
O ×4 at 0.4923 0.3184 0.9995; neighbours 1 O at 1.31 Å, 1 Cr at 1.92 Å
O ×2 at 0.5333 0.5000 0.7292; neighbours 1 O at 1.31 Å, 1 Cr at 1.92 Å
O ×2 at 0.3013 0.0000 0.2788; neighbours 1 O at 1.31 Å, 1 Cr at 1.92 Å
O ×4 at 0.3331 0.3647 0.9948; neighbours 1 O at 1.31 Å, 1 Cr at 1.92 Å
Volume 214.4 Å³ per formula unit, formation energy 278 kcal/mol

---

### Cr2N2O7
Space group C2/c (No. 15), 44 atoms in the conventional cell
Cell: a = 10.943 Å, b = 8.509 Å, c = 8.079 Å, β = 94.34 °
Cr ×8 at 0.6166 0.6675 0.1136; neighbours 4 O at 1.60–2.06 Å
N ×8 at 0.6692 0.8659 0.6460; neighbours 1 O at 1.15 Å
O ×8 at 0.6179 0.8135 0.9879; neighbours 1 Cr at 1.61 Å
O ×8 at 0.2504 0.2112 0.3010; neighbours 1 N at 1.15 Å, 1 Cr at 2.06 Å
O ×8 at 0.1386 0.9964 0.0398; neighbours 1 Cr at 1.60 Å
O ×4 at 0.5000 0.6793 0.2500; neighbours 2 Cr at 1.75 Å
Volume 187.5 Å³ per formula unit, formation energy -154 kcal/mol

---

### Cr4PN3O16
Space group P1 (No. 1), 24 atoms in the conventional cell
Cell: a = 7.083 Å, b = 7.336 Å, c = 7.359 Å, α = 85.28 °, β = 72.99 °, γ = 70.88 °
Cr ×1 at 0.3831 0.6245 0.1479; neighbours 4 O at 1.58–1.84 Å
Cr ×1 at 0.7476 0.7970 0.6268; neighbours 5 O at 1.57–2.11 Å
Cr ×1 at 0.3355 0.2318 0.6883; neighbours 4 O at 1.56–1.92 Å
Cr ×1 at 0.0057 0.8214 0.9413; neighbours 5 O at 1.56–1.97 Å
P ×1 at 0.3904 0.6474 0.5634; neighbours 4 O at 1.52–1.54 Å
N ×1 at 0.9605 0.3852 0.5834; neighbours 2 O at 1.23–1.28 Å
N ×1 at 0.4669 0.0709 0.1923
N ×1 at 0.9757 0.1333 0.2007; neighbours 1 O at 1.12 Å
O ×1 at 0.4079 0.7212 0.3592; neighbours 1 P at 1.54 Å, 1 Cr at 1.84 Å
O ×1 at 0.5744 0.6540 0.6254; neighbours 1 P at 1.52 Å, 1 Cr at 1.86 Å
O ×1 at 0.4043 0.4339 0.5594; neighbours 1 P at 1.54 Å, 1 Cr at 1.82 Å
O ×1 at 0.2648 0.4715 0.2196; neighbours 1 Cr at 1.58 Å
O ×1 at 0.9039 0.8192 0.4316; neighbours 1 Cr at 1.57 Å
O ×1 at 0.5285 0.0306 0.6082; neighbours 2 Cr at 1.66–1.93 Å
O ×1 at 0.6099 0.5181 0.0169; neighbours 1 Cr at 1.59 Å
O ×1 at 0.9585 0.5273 0.6637; neighbours 1 N at 1.23 Å, 1 Cr at 2.11 Å
O ×1 at 0.1122 0.2331 0.5896; neighbours 1 N at 1.28 Å, 1 Cr at 1.92 Å
O ×1 at 0.2497 0.7930 0.0223; neighbours 2 Cr at 1.68–1.93 Å
O ×1 at 0.7780 0.8687 0.8234; neighbours 2 Cr at 1.67–1.97 Å
O ×1 at 0.2431 0.2741 0.9068; neighbours 1 Cr at 1.56 Å
O ×1 at 0.1839 0.7678 0.6922; neighbours 1 P at 1.52 Å, 1 Cr at 1.88 Å
O ×1 at 0.8938 0.0537 0.0326; neighbours 1 Cr at 1.73 Å
O ×1 at 0.8652 0.2793 0.2513; neighbours 1 N at 1.12 Å
O ×1 at 0.9358 0.6636 0.0740; neighbours 1 Cr at 1.56 Å
Volume 345.4 Å³ per formula unit, formation energy -600 kcal/mol

---

### CrTa2NO5
Space group P1 (No. 1), 18 atoms in the conventional cell
Cell: a = 4.683 Å, b = 4.684 Å, c = 9.131 Å, α = 89.80 °, β = 89.94 °, γ = 89.72 °
Ta ×1 at 0.0067 0.9882 0.6597; neighbours 1 N at 1.91 Å, 5 O at 1.98–2.12 Å
Ta ×1 at 0.0038 0.9780 0.3347; neighbours 2 N at 1.95 Å, 4 O at 1.98–2.10 Å
Ta ×1 at 0.4980 0.4912 0.8362; neighbours 6 O at 1.93–2.05 Å
Ta ×1 at 0.5147 0.5047 0.1780; neighbours 1 N at 1.89 Å, 5 O at 1.94–2.17 Å
Cr ×1 at 0.4991 0.5007 0.4994; neighbours 2 N at 1.99 Å, 4 O at 2.02–2.05 Å
Cr ×1 at 0.9969 0.0037 0.9981; neighbours 6 O at 1.98–2.03 Å
N ×1 at 0.6946 0.7005 0.3332; neighbours 2 Ta at 1.89–1.95 Å, 1 Cr at 2.00 Å
N ×1 at 0.1993 0.8040 0.5018; neighbours 2 Ta at 1.91–1.95 Å, 1 Cr at 1.99 Å
O ×1 at 0.8078 0.1981 0.5007; neighbours 2 Ta at 1.98–2.05 Å, 1 Cr at 2.02 Å
O ×1 at 0.8059 0.2013 0.1625; neighbours 2 Ta at 1.97–2.10 Å, 1 Cr at 1.98 Å
O ×1 at 0.7989 0.1998 0.8345; neighbours 2 Ta at 1.96–2.12 Å, 1 Cr at 1.98 Å
O ×1 at 0.3006 0.3058 0.6723; neighbours 2 Ta at 1.97–2.04 Å, 1 Cr at 2.05 Å
O ×1 at 0.3029 0.3075 0.3297; neighbours 2 Ta at 1.94–2.09 Å, 1 Cr at 2.02 Å
O ×1 at 0.2975 0.3057 0.9952; neighbours 2 Ta at 1.93–2.17 Å, 1 Cr at 2.00 Å
O ×1 at 0.6913 0.6989 0.9976; neighbours 2 Ta at 1.99–2.05 Å, 1 Cr at 2.03 Å
O ×1 at 0.6924 0.6972 0.6709; neighbours 2 Ta at 2.01 Å, 1 Cr at 2.03 Å
O ×1 at 0.1928 0.8063 0.8331; neighbours 1 Cr at 1.99 Å, 2 Ta at 1.99–2.05 Å
O ×1 at 0.1968 0.8086 0.1622; neighbours 2 Ta at 1.98–2.06 Å, 1 Cr at 1.98 Å
Volume 100.1 Å³ per formula unit, formation energy -519 kcal/mol

---

### CrTa2NO5
Space group Cm (No. 8), 36 atoms in the conventional cell
Cell: a = 6.639 Å, b = 6.618 Å, c = 9.122 Å, β = 90.28 °
Ta ×2 at 0.4891 0.5000 0.3433; neighbours 1 N at 1.88 Å, 5 O at 1.98–2.17 Å
Ta ×2 at 0.4923 0.5000 0.6725; neighbours 4 O at 1.93–2.09 Å, 2 N at 2.01–2.04 Å
Ta ×2 at 0.9961 0.5000 0.1663; neighbours 6 O at 1.95–2.06 Å
Ta ×2 at 0.9803 0.5000 0.8294; neighbours 1 N at 1.88 Å, 5 O at 1.98–2.16 Å
Cr ×2 at 0.0025 0.5000 0.4986; neighbours 1 N at 1.98 Å, 5 O at 2.00–2.03 Å
Cr ×2 at 0.5029 0.5000 0.9998; neighbours 1 N at 1.98 Å, 5 O at 2.00–2.02 Å
N ×2 at 0.6976 0.5000 0.8354; neighbours 2 Ta at 1.88–2.01 Å, 1 Cr at 1.98 Å
N ×2 at 0.3014 0.5000 0.4971; neighbours 2 Ta at 1.88–2.04 Å, 1 Cr at 1.98 Å
O ×2 at 0.6971 0.5000 0.4991; neighbours 2 Ta at 1.98–2.09 Å, 1 Cr at 2.03 Å
O ×2 at 0.7028 0.5000 0.1643; neighbours 2 Ta at 1.95–2.17 Å, 1 Cr at 2.00 Å
O ×2 at 0.3060 0.5000 0.1683; neighbours 2 Ta at 2.00–2.06 Å, 1 Cr at 2.02 Å
O ×2 at 0.3057 0.5000 0.8334; neighbours 2 Ta at 1.93–2.16 Å, 1 Cr at 2.00 Å
O ×4 at 0.0034 0.3053 0.3293; neighbours 2 Ta at 1.97–2.03 Å, 1 Cr at 2.01 Å
O ×4 at 0.0034 0.3047 0.6660; neighbours 2 Ta at 1.98–2.02 Å, 1 Cr at 2.00 Å
O ×4 at 0.0063 0.3054 0.0010; neighbours 2 Ta at 1.98–2.03 Å, 1 Cr at 2.02 Å
Volume 100.2 Å³ per formula unit, formation energy -517 kcal/mol

---

### CrTa2NO5
Space group Cm (No. 8), 36 atoms in the conventional cell
Cell: a = 6.626 Å, b = 6.626 Å, c = 9.121 Å, β = 90.36 °
Ta ×2 at 0.9902 0.0000 0.3439; neighbours 1 N at 1.89 Å, 5 O at 1.95–2.15 Å
Ta ×2 at 0.9864 0.0000 0.6738; neighbours 2 N at 1.92–2.01 Å, 4 O at 2.02–2.15 Å
Ta ×2 at 0.4952 0.0000 0.1665; neighbours 6 O at 1.94–2.06 Å
Ta ×2 at 0.5113 0.0000 0.8291; neighbours 1 N at 1.94 Å, 5 O at 1.97–2.07 Å
Cr ×2 at 0.0039 0.0000 0.9999; neighbours 1 N at 1.99 Å, 5 O at 2.00–2.02 Å
Cr ×2 at 0.5006 0.0000 0.4982; neighbours 1 N at 1.99 Å, 5 O at 2.00 Å
N ×2 at 0.8035 0.0000 0.8365; neighbours 2 Ta at 1.92 Å, 1 Cr at 1.99 Å
N ×2 at 0.8011 0.0000 0.4984; neighbours 2 Ta at 1.89–2.01 Å, 1 Cr at 1.99 Å
O ×2 at 0.1982 0.0000 0.4963; neighbours 2 Ta at 1.95–2.15 Å, 1 Cr at 2.00 Å
O ×2 at 0.1985 0.0000 0.8331; neighbours 1 Cr at 2.00 Å, 2 Ta at 2.02–2.07 Å
O ×2 at 0.2025 0.0000 0.1661; neighbours 2 Ta at 1.94–2.15 Å, 1 Cr at 2.00 Å
O ×2 at 0.8064 0.0000 0.1666; neighbours 1 Cr at 2.01 Å, 2 Ta at 2.02–2.06 Å
O ×4 at 0.5033 0.8051 0.3290; neighbours 2 Ta at 1.97–2.03 Å, 1 Cr at 2.01 Å
O ×4 at 0.4972 0.8053 0.6662; neighbours 2 Ta at 1.97–2.03 Å, 1 Cr at 2.00 Å
O ×4 at 0.5006 0.8053 0.0007; neighbours 2 Ta at 1.99–2.03 Å, 1 Cr at 2.02 Å
Volume 100.1 Å³ per formula unit, formation energy -518 kcal/mol